# Crystal structure (computed, from a machine-learned potential, ±0.03 eV/atom)

MgNiLa4O8
Space group C2 (No. 5), 28 atoms in the conventional cell
Cell: a = 17.164 Å, b = 5.415 Å, c = 4.598 Å, β = 97.91 °
La ×4 at 0.6685 0.5286 0.3700; neighbours 7 O at 2.31–3.35 Å
La ×4 at 0.9209 0.5092 0.2121; neighbours 9 O at 2.39–2.81 Å
Mg ×2 at 0.0000 0.0058 0.5000; neighbours 6 O at 1.99–2.20 Å
Ni ×2 at 0.5000 0.5035 0.0000; neighbours 6 O at 2.01–2.13 Å
O ×4 at 0.8014 0.4415 0.4123; neighbours 4 La at 2.31–3.35 Å
O ×4 at 0.5461 0.7701 0.2752; neighbours 1 Mg at 1.99 Å, 1 Ni at 2.01 Å, 4 La at 2.46–2.71 Å
O ×4 at 0.5509 0.2473 0.2830; neighbours 1 Mg at 1.99 Å, 1 Ni at 2.02 Å, 4 La at 2.52–2.72 Å
O ×4 at 0.8920 0.9989 0.1815; neighbours 1 Ni at 2.13 Å, 1 Mg at 2.20 Å, 4 La at 2.44–2.81 Å
Volume 211.6 Å³ per formula unit, formation energy −3.060 eV/atom

# Crystal structure (±0.7 kcal/mol per atom)

MgNiLa4O8
Space group P-1 (No. 2), 14 atoms in the conventional cell
Cell: a = 4.586 Å, b = 4.867 Å, c = 10.319 Å, α = 78.05 °, β = 79.92 °, γ = 86.32 °
La ×2 at 0.0262 0.1559 0.8001
La ×2 at 0.4792 0.3056 0.3632
Mg ×1 at 0.5000 0.5000 0.0000
Ni ×1 at 0.5000 0.0000 0.0000
O ×2 at 0.0149 0.2960 0.2879
O ×2 at 0.2178 0.8019 0.9544
O ×2 at 0.4877 0.2962 0.8524
O ×2 at 0.5811 0.7879 0.4033
Volume 221.8 Å³ per formula unit, formation energy -989 kcal/mol